## Relaxed crystal structures (computed, ±0.05 eV/atom)

NiAl2O4
Space group Cm (No. 8), 112 atoms in the conventional cell
Cell: a = 9.828 Å, b = 5.700 Å, c = 18.684 Å, β = 99.83 °
Al ×4 at 0.6200 0.7483 0.1258
Al ×2 at 0.9996 0.0000 0.0028
Al ×2 at 0.0966 0.0000 0.2843
Al ×4 at 0.3734 0.7498 0.3749
Al ×2 at 0.8504 0.0000 0.5329
Al ×2 at 0.3961 0.0000 0.2163
Al ×2 at 0.6039 0.0000 0.7811
Al ×4 at 0.6272 0.7500 0.6244
Al ×2 at 0.1502 0.0000 0.4666
Al ×4 at 0.3786 0.2479 0.8739
Al ×2 at 0.9039 0.0000 0.7166
Al ×2 at 0.6517 0.0000 0.9699
Ni ×2 at 0.3421 0.0000 0.0313
Ni ×2 at 0.8721 0.0000 0.1257
Ni ×2 at 0.6233 0.0000 0.3751
Ni ×2 at 0.7462 0.0000 0.2497
Ni ×2 at 0.3770 0.0000 0.6246
Ni ×2 at 0.5002 0.0000 0.4999
Ni ×2 at 0.1298 0.0000 0.8743
Ni ×2 at 0.2541 0.0000 0.7499
O ×4 at 0.4516 0.7298 0.0634
O ×2 at 0.0651 0.0000 0.1873
O ×2 at 0.1668 0.0000 0.0676
O ×2 at 0.5574 0.0000 0.1815
O ×4 at 0.6974 0.2517 0.3170
O ×2 at 0.6774 0.0000 0.0667
O ×4 at 0.2961 0.7526 0.1834
O ×2 at 0.8183 0.0000 0.4348
O ×2 at 0.9336 0.0000 0.3178
O ×2 at 0.3129 0.0000 0.4330
O ×4 at 0.4510 0.2527 0.5665
O ×4 at 0.5495 0.2524 0.4336
O ×2 at 0.4284 0.0000 0.3154
O ×2 at 0.5720 0.0000 0.6833
O ×2 at 0.6881 0.0000 0.5670
O ×2 at 0.0666 0.0000 0.6830
O ×4 at 0.7028 0.7544 0.8158
O ×4 at 0.3034 0.2522 0.6835
O ×2 at 0.1821 0.0000 0.5654
O ×2 at 0.3243 0.0000 0.9256
O ×2 at 0.4449 0.0000 0.8164
O ×2 at 0.8219 0.0000 0.9369
O ×2 at 0.9340 0.0000 0.8159
O ×4 at 0.5536 0.7391 0.9383
Volume 64.5 Å³ per formula unit, formation energy -2.844 eV/atom

---

Ti2Cd
Space group I4/mmm (No. 139), 6 atoms in the conventional cell
Cell: a = 2.853 Å, c = 13.368 Å
Ti ×4 at 0.5000 0.5000 0.1756
Cd ×2 at 0.0000 0.0000 0.0000
Volume 54.4 Å³ per formula unit, formation energy -0.087 eV/atom